## Relaxed crystal structures (computed, ±5 kJ/mol per atom)

### CoHO2
Space group P2_1/c (No. 14), 16 atoms in the conventional cell
Cell: a = 4.698 Å, b = 5.686 Å, c = 4.930 Å, β = 110.32 °
Co ×4 at 0.9999 0.1251 0.2456; neighbours 6 O at 1.87–1.93 Å
H ×4 at 0.4515 0.1243 0.7367; neighbours 1 O at 1.03 Å
O ×4 at 0.2171 0.1235 0.6564; neighbours 1 H at 1.03 Å, 3 Co at 1.89–1.93 Å
O ×4 at 0.2150 0.6260 0.6536; neighbours 3 Co at 1.87–1.90 Å
Volume 30.9 Å³ per formula unit, formation energy -482 kJ/mol

### CoH3PO5
Space group R-3 (No. 148), 180 atoms in the conventional cell
Cell: a = 15.863 Å, c = 7.680 Å
Co ×18 at 0.6545 0.0618 0.1454; neighbours 6 O at 2.05–2.16 Å
P ×18 at 0.0925 0.2657 0.5779; neighbours 4 O at 1.52–1.60 Å
H ×18 at 0.9600 0.1333 0.6581; neighbours 1 O at 1.00 Å
H ×18 at 0.7089 0.2191 0.3392; neighbours 1 O at 0.97 Å
H ×18 at 0.7030 0.2364 0.1461; neighbours 1 O at 0.98 Å
O ×18 at 0.0836 0.2426 0.3849; neighbours 1 P at 1.52 Å, 1 Co at 2.07 Å
O ×18 at 0.0486 0.3292 0.6258; neighbours 1 P at 1.53 Å, 2 Co at 2.05–2.10 Å
O ×18 at 0.5300 0.9756 0.3087; neighbours 1 P at 1.52 Å, 2 Co at 2.15 Å
O ×18 at 0.0314 0.1651 0.6799; neighbours 1 H at 1.00 Å, 1 P at 1.60 Å
O ×18 at 0.6663 0.1902 0.2390; neighbours 2 H at 0.97 Å, 1 Co at 2.08 Å
Volume 93.0 Å³ per formula unit, formation energy -1650 kJ/mol